# Crystal structures (computed, ±0.05 eV/atom)

### Li2MgAu
Space group F-43m (No. 216), 16 atoms in the conventional cell
Cell: a = 6.385 Å
Li ×4 at 0.2500 0.7500 0.2500
Li ×4 at 0.0000 0.0000 0.0000
Mg ×4 at 0.5000 0.5000 0.5000
Au ×4 at 0.2500 0.7500 0.7500
Volume 65.1 Å³ per formula unit, formation energy -0.368 eV/atom

### LiMnAu2
Space group Fm-3m (No. 225), 16 atoms in the conventional cell
Cell: a = 6.276 Å
Li ×4 at 0.5000 0.5000 0.0000
Mn ×4 at 0.0000 0.0000 0.5000
Au ×8 at 0.7500 0.7500 0.7500
Volume 61.8 Å³ per formula unit, formation energy -0.341 eV/atom

### Li3AuN2
Space group Ia-3 (No. 206), 96 atoms in the conventional cell
Cell: a = 10.127 Å
Li ×48 at 0.8424 0.8447 0.3973
Au ×16 at 0.0900 0.9100 0.4100
N ×8 at 0.7500 0.2500 0.7500
N ×24 at 0.2500 0.0058 0.5000
Volume 64.9 Å³ per formula unit, formation energy 0.205 eV/atom

### LiAuO2
Space group C2/c (No. 15), 16 atoms in the conventional cell
Cell: a = 10.845 Å, b = 3.818 Å, c = 5.304 Å, β = 113.95 °
Li ×4 at 0.0000 0.3680 0.7500
Au ×4 at 0.7500 0.7500 0.5000
O ×8 at 0.6385 0.9509 0.1329
Volume 50.2 Å³ per formula unit, formation energy -0.934 eV/atom